LiAlSi2O6 polymorphs (calculated, machine-learned potential, ±7 meV/atom)

a) C2/c, 96.1 Å³ per formula unit, energy above the lowest 0 meV/atom; a = 9.454 Å, b = 8.345 Å, c = 5.201 Å, β = 110.4 °
   Li: 6 O at 2.07–2.27 Å
   Al: 6 O at 1.81–1.98 Å
   Si: 4 O at 1.58–1.64 Å
   O: 1 to 2 Si at 1.58–1.64 Å, 0 to 2 Al at 1.81–1.98 Å, 1 Li at 2.07–2.27 Å
b) P2_1/c, 95.1 Å³ per formula unit, energy above the lowest 0 meV/atom; a = 9.037 Å, b = 8.400 Å, c = 5.140 Å, β = 102.8 °
   Li: 5 O at 2.05–2.22 Å
   Al: 6 O at 1.81–2.00 Å
   Si: 4 O at 1.58–1.64 Å
   O: 1 to 2 Si at 1.58–1.64 Å, 0 to 2 Al at 1.81–2.00 Å, 0 to 1 Li at 2.05–2.22 Å
c) C222, 128.8 Å³ per formula unit, energy above the lowest 8 meV/atom; a = 5.229 Å, b = 9.042 Å, c = 5.447 Å
   Li: 4 O at 1.95 Å
   Al: 4 O at 1.74 Å
   Si: 4 O at 1.61 Å
   O: 1 to 2 Si at 1.61 Å, 0 to 1 Al at 1.74 Å, 0 to 1 Li at 1.95 Å
d) P1, 147.4 Å³ per formula unit, energy above the lowest 39 meV/atom; a = 4.959 Å, b = 7.571 Å, c = 8.601 Å, α = 65.9 °, β = 89.8 °, γ = 89.9 °
   Li: 3 O at 1.86–1.91 Å
   Al: 4 O at 1.70–1.77 Å
   Si: 4 O at 1.58–1.63 Å
   O: 1 to 2 Si at 1.58–1.63 Å, 0 to 1 Al at 1.70–1.77 Å, 0 to 1 Li at 1.86–1.91 Å


Crystal structures (±0.05 eV per atom)

MgAl2Si6O16
Space group P1 (No. 1), 25 atoms in the conventional cell
Cell: a = 4.901 Å, b = 8.030 Å, c = 8.569 Å, α = 91.69 °, β = 90.64 °, γ = 95.78 °
Mg ×1; neighbours 5 O at 1.94–2.54 Å
Al ×1; neighbours 4 O at 1.71–1.80 Å
Al ×1; neighbours 4 O at 1.71–1.79 Å
Si ×1; neighbours 4 O at 1.57–1.64 Å
Si ×1; neighbours 4 O at 1.57–1.68 Å
Si ×1; neighbours 4 O at 1.60–1.64 Å
Si ×1; neighbours 4 O at 1.59–1.68 Å
Si ×1; neighbours 4 O at 1.57–1.65 Å
Si ×1; neighbours 4 O at 1.57–1.67 Å
O ×1; neighbours 1 Si at 1.57 Å, 1 Al at 1.72 Å
O ×1; neighbours 1 Si at 1.65 Å, 1 Al at 1.80 Å, 1 Mg at 2.10 Å
O ×1; neighbours 2 Si at 1.60–1.62 Å
O ×1; neighbours 2 Si at 1.60 Å
O ×1; neighbours 2 Si at 1.61–1.67 Å, 1 Mg at 2.54 Å
O ×1; neighbours 2 Si at 1.61 Å
O ×1; neighbours 1 Si at 1.57 Å, 1 Al at 1.71 Å
O ×1; neighbours 1 Si at 1.57 Å, 1 Al at 1.72 Å
O ×1; neighbours 2 Si at 1.68 Å, 1 Mg at 2.04 Å
O ×1; neighbours 2 Si at 1.61 Å
O ×1; neighbours 2 Si at 1.61–1.64 Å
O ×1; neighbours 2 Si at 1.59–1.64 Å
O ×1; neighbours 1 Si at 1.64 Å, 1 Al at 1.79 Å, 1 Mg at 1.94 Å
O ×1; neighbours 1 Si at 1.59 Å, 1 Al at 1.71 Å
O ×1; neighbours 1 Si at 1.57 Å, 1 Al at 1.71 Å
O ×1; neighbours 1 Si at 1.66 Å, 1 Al at 1.76 Å, 1 Mg at 1.95 Å
Volume 335.3 Å³ per formula unit, formation energy -79.59 eV per formula unit

KRh2As2
Space group I4/mmm (No. 139), 10 atoms in the conventional cell
Cell: a = 3.971 Å, c = 13.147 Å
K ×2; neighbours 8 As at 3.39 Å, 8 Rh at 3.84 Å, 4 K at 3.97 Å
As ×4; neighbours 4 Rh at 2.42 Å, 4 K at 3.39 Å
Rh ×4; neighbours 4 As at 2.42 Å, 4 Rh at 2.81 Å, 4 K at 3.84 Å
Volume 103.7 Å³ per formula unit, formation energy -3.00 eV per formula unit
Same arrangement of atoms: RbRu2P2, BaCo2As2

Ca2Co3Pr19I36
Space group P-1 (No. 2), 60 atoms in the conventional cell
Cell: a = 9.581 Å, b = 9.787 Å, c = 25.765 Å, α = 94.02 °, β = 94.35 °, γ = 106.83 °
Ca ×2; neighbours 6 I at 3.10–3.12 Å
Pr ×2; neighbours 5 I at 3.13–3.31 Å
Pr ×2; neighbours 5 I at 3.13–3.31 Å
Pr ×2; neighbours 5 I at 3.15–3.29 Å
Pr ×2; neighbours 5 I at 3.14–3.30 Å
Pr ×2; neighbours 5 I at 3.14–3.31 Å
Pr ×2; neighbours 5 I at 3.15–3.31 Å
Pr ×2; neighbours 5 I at 3.20–3.40 Å
Pr ×2; neighbours 5 I at 3.20–3.38 Å
Pr ×2; neighbours 5 I at 3.20–3.37 Å
Pr ×1; neighbours 6 I at 3.15 Å
Co ×2
Co ×1
I ×2; neighbours 1 Ca at 3.12 Å, 2 Pr at 3.17–3.23 Å
I ×2; neighbours 1 Ca at 3.11 Å, 2 Pr at 3.18–3.23 Å
I ×2; neighbours 3 Pr at 3.16–3.25 Å
I ×2; neighbours 1 Ca at 3.10 Å, 2 Pr at 3.21 Å
I ×2; neighbours 1 Ca at 3.10 Å, 2 Pr at 3.21 Å
I ×2; neighbours 3 Pr at 3.15–3.22 Å
I ×2; neighbours 1 Ca at 3.12 Å, 2 Pr at 3.17–3.23 Å
I ×2; neighbours 1 Ca at 3.11 Å, 2 Pr at 3.17–3.23 Å
I ×2; neighbours 3 Pr at 3.16–3.25 Å
I ×2; neighbours 3 Pr at 3.18–3.31 Å
I ×2; neighbours 3 Pr at 3.18–3.31 Å
I ×2; neighbours 3 Pr at 3.18–3.29 Å
I ×2; neighbours 3 Pr at 3.15–3.31 Å
I ×2; neighbours 3 Pr at 3.14–3.30 Å
I ×2; neighbours 3 Pr at 3.14–3.31 Å
I ×2; neighbours 3 Pr at 3.13–3.38 Å
I ×2; neighbours 3 Pr at 3.13–3.40 Å
I ×2; neighbours 3 Pr at 3.15–3.37 Å
Volume 2295.0 Å³ per formula unit, formation energy -86.36 eV per formula unit


Al2Si2O9 polymorphs (±8 kJ/mol)

A) P1, 161.0 Å³ per formula unit, relative energy 4.1 kJ/mol; a = 5.193 Å, b = 5.230 Å, c = 7.100 Å, α = 73.9 °, β = 82.4 °, γ = 60.3 °
   Al: 6 O at 1.84–1.93 Å
   Si: 4 O at 1.60–1.64 Å
   O: 0 to 2 Si at 1.60–1.64 Å, 0 to 2 Al at 1.84–1.93 Å
B) Cc, 163.3 Å³ per formula unit, relative energy 3.9 kJ/mol; a = 5.194 Å, b = 9.089 Å, c = 27.666 Å, β = 90.1 °
   Al: 6 O at 1.84–1.93 Å
   Si: 4 O at 1.60–1.64 Å
   O: 0 to 2 Si at 1.60–1.64 Å, 0 to 2 Al at 1.84–1.93 Å
C) Cc, 158.0 Å³ per formula unit, relative energy 0.0 kJ/mol; a = 5.242 Å, b = 9.004 Å, c = 13.503 Å, β = 97.3 °
   Al: 6 O at 1.84–1.93 Å
   Si: 4 O at 1.60–1.64 Å
   O: 0 to 2 Si at 1.60–1.64 Å, 0 to 2 Al at 1.84–1.93 Å
D) Cc, 175.6 Å³ per formula unit, relative energy 14.6 kJ/mol; a = 5.232 Å, b = 9.014 Å, c = 14.997 Å, β = 96.8 °
   Al: 6 O at 1.84–1.93 Å
   Si: 4 O at 1.60–1.64 Å
   O: 0 to 2 Si at 1.60–1.64 Å, 0 to 2 Al at 1.84–1.93 Å
E) P1, 162.5 Å³ per formula unit, relative energy 3.1 kJ/mol; a = 5.266 Å, b = 7.203 Å, c = 8.975 Å, α = 87.6 °, β = 89.3 °, γ = 72.9 °
   Al: 5 to 6 O at 1.76–2.00 Å
   Si: 4 O at 1.59–1.68 Å
   O: 0 to 2 Si at 1.59–1.68 Å, 0 to 2 Al at 1.76–2.00 Å, 0 to 1 O at 1.32 Å
F) Cc, 161.4 Å³ per formula unit, relative energy 3.4 kJ/mol; a = 9.011 Å, b = 5.235 Å, c = 13.704 Å, β = 93.1 °
   Al: 6 O at 1.84–1.93 Å
   Si: 4 O at 1.60–1.64 Å
   O: 0 to 2 Si at 1.60–1.64 Å, 0 to 2 Al at 1.84–1.93 Å


Crystal structures (±0.03 eV/atom)

### Mg6AlSiO8
Space group Pm (No. 6), 16 atoms in the conventional cell
Cell: a = 4.150 Å, b = 8.824 Å, c = 4.284 Å, β = 90.88 °
Mg ×1 at 0.4975 0.0000 0.5062
Mg ×1 at 0.5173 0.5000 0.4941
Mg ×2 at 0.0015 0.7462 0.5170
Mg ×2 at 0.5082 0.7523 0.0117
Al ×1 at 0.9870 0.0000 0.9863
Si ×1 at 0.0189 0.5000 0.9455
O ×2 at 0.0132 0.8036 0.0494
O ×2 at 0.5016 0.7497 0.5132
O ×1 at 0.0001 0.0000 0.5562
O ×1 at 0.9779 0.5000 0.3347
O ×1 at 0.5188 0.0000 0.0119
O ×1 at 0.4337 0.5000 0.9823
Volume 156.9 Å³ per formula unit, formation energy -2.693 eV/atom

### MgAlSi4O15
Space group Pmna (No. 53), 84 atoms in the conventional cell
Cell: a = 18.029 Å, b = 5.345 Å, c = 12.756 Å
Mg ×4 at 0.0976 0.0000 0.5000
Al ×4 at 0.1351 0.5000 0.5000
Si ×8 at 0.0863 0.2778 0.2825
Si ×8 at 0.1652 0.7672 0.2857
O ×8 at 0.1013 0.2955 0.4067
O ×8 at 0.3114 0.3922 0.4865
O ×4 at 0.0000 0.2873 0.2509
O ×8 at 0.1276 0.5209 0.2332
O ×4 at 0.2500 0.7844 0.2500
O ×4 at 0.4666 0.0000 0.5000
O ×8 at 0.1618 0.7480 0.4136
O ×4 at 0.0000 0.9115 0.4496
O ×8 at 0.1227 0.0161 0.2450
O ×4 at 0.4666 0.5000 0.5000
Volume 307.3 Å³ per formula unit, formation energy -2.449 eV/atom

### Mg6AlSiO8
Space group Pm (No. 6), 16 atoms in the conventional cell
Cell: a = 4.355 Å, b = 8.057 Å, c = 4.411 Å, β = 90.31 °
Mg ×1 at 0.0125 0.5000 0.0076
Mg ×1 at 0.5139 0.5000 0.5016
Mg ×2 at 0.0139 0.2441 0.5081
Mg ×2 at 0.5121 0.2402 0.0002
Al ×1 at 0.0304 0.0000 0.0132
Si ×1 at 0.5312 0.0000 0.4735
O ×2 at 0.0114 0.2463 0.0119
O ×2 at 0.5144 0.2511 0.4990
O ×1 at 0.8877 0.0000 0.6260
O ×1 at 0.0140 0.5000 0.5070
O ×1 at 0.3940 0.0000 0.8302
O ×1 at 0.5126 0.5000 0.0024
Volume 154.8 Å³ per formula unit, formation energy -2.677 eV/atom


Mg2Al2SiO9 polymorphs (±7 meV/atom)

1) P1, 162.4 Å³ per formula unit, relative energy 41 meV/atom; a = 5.416 Å, b = 5.429 Å, c = 12.990 Å, α = 78.2 °, β = 78.0 °, γ = 61.2 °
   Mg: 5 to 6 O at 1.91–2.52 Å
   Al: 4 to 6 O at 1.72–1.97 Å
   Si: 4 O at 1.60–1.65 Å
   O: 0 to 1 Si at 1.60–1.65 Å, 1 to 2 Al at 1.72–1.97 Å, 0 to 2 Mg at 1.91–2.52 Å, 0 to 1 O at 1.54 Å

2) P2_1, 155.8 Å³ per formula unit, relative energy 15 meV/atom; a = 5.265 Å, b = 12.120 Å, c = 5.539 Å, β = 118.1 °
   Mg: 6 O at 1.96–2.50 Å
   Al: 4 to 6 O at 1.74–1.92 Å
   Si: 4 O at 1.61–1.67 Å
   O: 1 to 2 Al at 1.74–1.92 Å, 0 to 2 Mg at 1.96–2.50 Å, 0 to 1 O at 1.57 Å, 0 to 1 Si at 1.61–1.67 Å

3) P1, 157.1 Å³ per formula unit, relative energy 0 meV/atom; a = 5.464 Å, b = 5.547 Å, c = 12.207 Å, α = 77.4 °, β = 85.3 °, γ = 60.5 °
   Mg: 6 to 7 O at 1.94–2.54 Å
   Al: 4 to 6 O at 1.72–1.96 Å
   Si: 4 O at 1.59–1.68 Å
   O: 1 to 2 Al at 1.72–1.96 Å, 0 to 2 Mg at 1.94–2.54 Å, 0 to 1 Si at 1.59–1.68 Å, 0 to 1 O at 1.57 Å


Al2SiO5 polymorphs (±5 kJ/mol)

1) Pm, 85.3 Å³ per formula unit, energy above the lowest 48.6 kJ/mol
   Al: 4 to 6 O at 1.69–2.00 Å
   Si: 4 O at 1.59–1.67 Å
   O: 0 to 2 Si at 1.59–1.67 Å, 0 to 3 Al at 1.69–2.00 Å
2) Cmcm, 72.7 Å³ per formula unit, energy above the lowest 86.6 kJ/mol
   Al: 6 O at 1.80–2.16 Å
   Si: 6 O at 1.68–1.86 Å
   O: 2 to 3 Al at 1.80–2.16 Å, 1 to 2 Si at 1.68–1.86 Å
3) P-1, 85.0 Å³ per formula unit, energy above the lowest 223.4 kJ/mol
   Al: 5 O at 1.76–2.09 Å
   Si: 4 to 6 O at 1.60–1.87 Å, 1 Si at 2.50 Å
   O: 0 to 3 Si at 1.60–1.87 Å, 0 to 3 Al at 1.76–2.09 Å
4) Pnma, 82.1 Å³ per formula unit, energy above the lowest 6.8 kJ/mol
   Al: 4 to 6 O at 1.70–1.95 Å
   Si: 4 O at 1.57–1.64 Å
   O: 0 to 1 Si at 1.57–1.64 Å, 1 to 3 Al at 1.70–1.95 Å
5) C2/c, 66.6 Å³ per formula unit, energy above the lowest 61.8 kJ/mol
   Al: 6 O at 1.78–2.06 Å
   Si: 6 O at 1.73–1.86 Å
   O: 1 to 2 Si at 1.73–1.86 Å, 2 to 3 Al at 1.78–2.06 Å
6) P-1, 72.5 Å³ per formula unit, energy above the lowest 0.0 kJ/mol
   Al: 6 O at 1.81–1.98 Å
   Si: 4 O at 1.62–1.64 Å
   O: 0 to 1 Si at 1.62–1.64 Å, 2 to 4 Al at 1.81–1.98 Å